Crystal structure (computed, ±5 kJ/mol per atom)

### La2Ni5Ga5
Space group Amm2 (No. 38), 24 atoms in the conventional cell
Cell: a = 5.158 Å, b = 9.689 Å, c = 7.974 Å
La ×2 at 0.0000 0.0000 0.3124
La ×2 at 0.5000 0.0000 0.6899
Ga ×8 at 0.2548 0.2759 0.5038
Ga ×2 at 0.0000 0.0000 0.9140
Ni ×2 at 0.5000 0.0000 0.0567
Ni ×4 at 0.0000 0.1925 0.7331
Ni ×4 at 0.5000 0.1817 0.2730
Volume 199.3 Å³ per formula unit, formation energy -604 kJ/mol